# Lowest-energy products of mixtures of solids, 0 K (computed, from a machine-learned potential)

TlBr3 + CrBr3: no products of lower energy found
5 CsBr + 4 AuBr3 ⟶ Cs3Au2Br11 + 2 CsAuBr3   -47 ± 4 kcal/mol
30 EuO + 10 MoO2 ⟶ 6 Mo + 13 Eu2O3 + Eu4Mo4O11   -686 ± 18 kcal/mol
HfI4 + ZrI4: no products of lower energy found
ThO2 + ZnO: no products of lower energy found
HF + RhF3: no products of lower energy found
NiTe + Ca ⟶ Ni + CaTe   -74 ± 3 kcal/mol
Li2Se + Tm2Se3: no products of lower energy found
NaI + CdI2: no products of lower energy found
BiBr3 + Gd ⟶ Bi + GdBr3   -131 ± 2 kcal/mol

* * *

GeS2 + 2 Cd = Ge + 2 CdS   -43 ± 4 kcal/mol
K2S + B2S3 = 2 KBS2   -37 ± 4 kcal/mol
PdF2 + YbF3: no products of lower energy found
LuI3 + Sc: no products of lower energy found
La2Te3 + 3 Sr = 2 La + 3 SrTe   -69 ± 7 kcal/mol
LaI3 + IrI3: no products of lower energy found
HfTe2 + 6 Ni = HfNi3 + Ni3Te2   -11 ± 8 kcal/mol
SnTe + Ca = Sn + CaTe   -74 ± 3 kcal/mol

* * *

SnBr2 + 2 FeBr3 = 2 FeBr2 + SnBr4   -22 ± 1.8 kcal/mol
PBr5 + ThBr4: no products of lower energy found
P2O5 + 2 Nb = NbP + NbPO5   -128 ± 4 kcal/mol
5 Tl2S + 3 Np = 10 Tl + Np3S5   -267 ± 40 kcal/mol
EuS + Pr: no products of lower energy found
CaSe + Sm: no products of lower energy found

* * *

TcCl4 + SbCl3: no products of lower energy found
Rb2S + 3 ZnS ⟶ Rb2Zn3S4   -21 ± 5 kcal/mol
PdBr2 + AuBr3: no products of lower energy found
EuCl2 + LiCl: no products of lower energy found

* * *

3 Tl2O + 2 Dy → 6 Tl + Dy2O3
Formation energies (eV): Tl2O -1.684; Dy 0.000; Tl 0.000; Dy2O3 -19.395.
ΔE = 6×(0.000) + 1×(-19.395) − 3×(-1.684) − 2×(0.000) ≈ -14.34 ± 0.2 eV

SbCl5 + WCl6: no products of lower energy found

2 AsCl3 + 3 Rh → RhAs2 + 2 RhCl3
Formation energies (eV): AsCl3 -3.377; Rh 0.000; RhAs2 -1.733; RhCl3 -3.205.
ΔE = 1×(-1.733) + 2×(-3.205) − 2×(-3.377) − 3×(0.000) ≈ -1.39 ± 0.2 eV

LiI + EuI2: no products of lower energy found

3 ThCl4 + 4 La → 3 Th + 4 LaCl3
Formation energies (eV): ThCl4 -12.452; La 0.000; Th 0.000; LaCl3 -11.148.
ΔE = 3×(0.000) + 4×(-11.148) − 3×(-12.452) − 4×(0.000) ≈ -7.24 ± 0.4 eV

3 ThI4 + 4 Nd → Th + 4 NdI2 + 2 ThI2
Formation energies (eV): ThI4 -6.94; Nd 0.00; Th 0.00; NdI2 -4.53; ThI2 -3.76.
ΔE = 1×(0.00) + 4×(-4.53) + 2×(-3.76) − 3×(-6.94) − 4×(0.00) = -4.82 ± 0.4 eV

* * *

Yb2S3 + Ag2S -> 2 AgYbS2   -35 ± 18 kJ/mol
3 As2O5 + 10 Pr -> 6 As + 5 Pr2O3   -6252 ± 60 kJ/mol